Crystal structure (calculated, ±0.6 kJ/mol per atom)

### Pd
Space group Im-3m (No. 229), 2 atoms in the conventional cell
Cell: a = 3.081 Å
Pd ×2; neighbours 14 Pd at 2.67–3.08 Å
Volume 14.6 Å³ per formula unit, formation energy 4 kJ/mol